# Crystal structures (computed, machine-learned potential, ±0.05 eV/atom)

Rb2S2O7
Space group C2/c (No. 15), 44 atoms in the conventional cell
Cell: a = 12.508 Å, b = 7.484 Å, c = 7.519 Å, β = 94.10 °
Rb ×8 at 0.1457 0.8545 0.3525; neighbours 10 O at 2.83–3.74 Å
S ×8 at 0.6011 0.8234 0.3554; neighbours 4 O at 1.44–1.64 Å
O ×8 at 0.6664 0.9722 0.4162; neighbours 1 S at 1.44 Å, 3 Rb at 2.91–3.33 Å
O ×8 at 0.6481 0.7137 0.2233; neighbours 1 S at 1.45 Å, 3 Rb at 2.83–2.88 Å
O ×8 at 0.5573 0.2814 0.9941; neighbours 1 S at 1.44 Å, 3 Rb at 2.89–3.15 Å
O ×4 at 0.5000 0.9261 0.2500; neighbours 2 S at 1.64 Å, 2 Rb at 3.74 Å
Volume 175.5 Å³ per formula unit, formation energy -1.906 eV/atom

Ho2B3O8
Space group Pbcn (No. 60), 52 atoms in the conventional cell
Cell: a = 12.812 Å, b = 4.336 Å, c = 8.779 Å
Ho ×8 at 0.6393 0.4519 0.0387; neighbours 9 O at 2.30–2.84 Å
B ×4 at 0.5000 0.0634 0.7500; neighbours 4 O at 1.47 Å
B ×8 at 0.8073 0.4799 0.8023; neighbours 4 O at 1.43–1.50 Å
O ×8 at 0.8116 0.4648 0.9654; neighbours 1 B at 1.43 Å, 3 Ho at 2.30–2.40 Å
O ×8 at 0.7168 0.2948 0.7453; neighbours 2 B at 1.49 Å, 3 Ho at 2.34–2.84 Å
O ×8 at 0.4062 0.8678 0.7616; neighbours 2 B at 1.47 Å, 1 Ho at 2.31 Å
O ×8 at 0.4943 0.2848 0.6238; neighbours 1 B at 1.47 Å, 2 Ho at 2.30–2.34 Å
Volume 121.9 Å³ per formula unit, formation energy -3.109 eV/atom

MnTa2O6
Space group P4_2/mnm (No. 136), 18 atoms in the conventional cell
Cell: a = 4.763 Å, c = 9.286 Å
Ta ×4 at 0.5000 0.5000 0.1677; neighbours 6 O at 1.97–1.99 Å
Mn ×2 at 0.5000 0.5000 0.5000; neighbours 6 O at 2.12–2.18 Å
O ×4 at 0.6850 0.3150 0.0000; neighbours 2 Ta at 1.99 Å, 1 Mn at 2.12 Å
O ×8 at 0.7066 0.2934 0.3186; neighbours 2 Ta at 1.97 Å, 1 Mn at 2.18 Å
Volume 105.3 Å³ per formula unit, formation energy -2.907 eV/atom
Same arrangement of atoms: Ga2TeO6, Ta2VO6, NiSb2O6, Ga2WO6

GdMn2Ge2
Space group I4/mmm (No. 139), 10 atoms in the conventional cell
Cell: a = 3.971 Å, c = 10.858 Å
Gd ×2 at 0.0000 0.0000 0.0000; neighbours 8 Ge at 3.08 Å, 8 Mn at 3.36 Å, 4 Gd at 3.97 Å
Mn ×4 at 0.0000 0.5000 0.2500; neighbours 4 Ge at 2.46 Å, 4 Mn at 2.81 Å, 4 Gd at 3.36 Å
Ge ×4 at 0.5000 0.5000 0.1169; neighbours 4 Mn at 2.46 Å, 1 Ge at 2.54 Å, 4 Gd at 3.08 Å
Volume 85.6 Å³ per formula unit, formation energy -0.600 eV/atom
Same arrangement of atoms: NdMn2Si2, YbCr2Si2, DyMn2Si2, ErMn2Ge2